Crystal structures (calculated, ±0.7 kcal/mol per atom)

Zr5Ti7O24
Space group Pc (No. 7), 72 atoms in the conventional cell
Cell: a = 5.291 Å, b = 14.343 Å, c = 11.312 Å, β = 117.84 °
Zr ×2 at 0.1365 0.7517 0.8752; neighbours 8 O at 2.09–2.39 Å
Zr ×2 at 0.6432 0.7541 0.3783; neighbours 8 O at 2.12–2.44 Å
Zr ×2 at 0.3606 0.7562 0.6286; neighbours 8 O at 2.07–2.45 Å
Zr ×2 at 0.8621 0.7512 0.1251; neighbours 8 O at 2.11–2.43 Å
Zr ×2 at 0.2082 0.5798 0.4107; neighbours 8 O at 1.98–2.99 Å
Ti ×2 at 0.8508 0.5854 0.6547; neighbours 6 O at 1.84–2.17 Å
Ti ×2 at 0.3526 0.5830 0.1603; neighbours 6 O at 1.84–2.16 Å
Ti ×2 at 0.7227 0.5850 0.9057; neighbours 6 O at 1.84–2.07 Å
Ti ×2 at 0.1525 0.0809 0.8396; neighbours 6 O at 1.84–2.10 Å
Ti ×2 at 0.6562 0.0799 0.3408; neighbours 6 O at 1.84–2.08 Å
Ti ×2 at 0.7691 0.0784 0.0901; neighbours 6 O at 1.82–2.09 Å
Ti ×2 at 0.2718 0.0818 0.5898; neighbours 6 O at 1.84–2.10 Å
O ×2 at 0.5549 0.6697 0.9697; neighbours 1 Ti at 1.84 Å, 2 Zr at 2.11–2.28 Å
O ×2 at 0.0447 0.6804 0.4742; neighbours 3 Zr at 1.98–2.16 Å
O ×2 at 0.1381 0.6731 0.7201; neighbours 1 Ti at 1.84 Å, 2 Zr at 2.09–2.24 Å
O ×2 at 0.6499 0.6668 0.2243; neighbours 1 Ti at 1.84 Å, 3 Zr at 2.16–2.99 Å
O ×2 at 0.5846 0.6674 0.5179; neighbours 1 Ti at 1.93 Å, 3 Zr at 2.14–2.45 Å
O ×2 at 0.6947 0.6700 0.7662; neighbours 2 Ti at 1.94–2.17 Å, 2 Zr at 2.12–2.38 Å
O ×2 at 0.2006 0.6659 0.2622; neighbours 1 Ti at 2.06 Å, 3 Zr at 2.07–2.44 Å
O ×2 at 0.0874 0.6635 0.0162; neighbours 2 Ti at 1.96–2.07 Å, 2 Zr at 2.14–2.43 Å
O ×2 at 0.9398 0.5232 0.8171; neighbours 2 Ti at 1.89–2.05 Å, 1 Zr at 1.98 Å
O ×2 at 0.4504 0.5088 0.3216; neighbours 2 Ti at 1.87–1.96 Å, 1 Zr at 2.21 Å
O ×2 at 0.4757 0.5073 0.5815; neighbours 2 Ti at 1.85–2.08 Å, 1 Zr at 2.06 Å
O ×2 at 0.9609 0.5038 0.0650; neighbours 3 Ti at 1.89–2.16 Å, 1 Zr at 2.89 Å
O ×2 at 0.8652 0.1682 0.7825; neighbours 1 Ti at 1.84 Å, 2 Zr at 2.12–2.23 Å
O ×2 at 0.3639 0.1654 0.2855; neighbours 1 Ti at 1.84 Å, 2 Zr at 2.09–2.24 Å
O ×2 at 0.4480 0.1692 0.5345; neighbours 1 Ti at 1.84 Å, 2 Zr at 2.12–2.25 Å
O ×2 at 0.9482 0.1618 0.0335; neighbours 1 Ti at 1.82 Å, 2 Zr at 2.12–2.26 Å
O ×2 at 0.4144 0.1618 0.9833; neighbours 2 Ti at 1.95–2.07 Å, 2 Zr at 2.14–2.38 Å
O ×2 at 0.9137 0.1638 0.4834; neighbours 2 Ti at 1.96–2.07 Å, 2 Zr at 2.13–2.39 Å
O ×2 at 0.3021 0.1625 0.7341; neighbours 2 Ti at 1.95–2.08 Å, 2 Zr at 2.14–2.41 Å
O ×2 at 0.8000 0.1609 0.2339; neighbours 2 Ti at 1.95–2.06 Å, 2 Zr at 2.15–2.38 Å
O ×2 at 0.0416 0.0136 0.6728; neighbours 3 Ti at 1.85–2.10 Å
O ×2 at 0.5423 0.0104 0.1744; neighbours 3 Ti at 1.85–2.09 Å
O ×2 at 0.5448 0.0102 0.9236; neighbours 3 Ti at 1.85–2.10 Å
O ×2 at 0.0477 0.0118 0.4235; neighbours 3 Ti at 1.86–2.08 Å
Volume 379.6 Å³ per formula unit, formation energy -2894 kcal/mol

---

NaBrO2
Space group Cm (No. 8), 8 atoms in the conventional cell
Cell: a = 6.760 Å, b = 5.791 Å, c = 3.502 Å, β = 115.32 °
Na ×2 at 0.5596 0.0000 0.4161; neighbours 6 O at 2.47–2.61 Å
Br ×2 at 0.0416 0.0000 0.0174; neighbours 2 O at 1.73 Å
O ×4 at 0.6992 0.7375 0.0327; neighbours 1 Br at 1.73 Å, 3 Na at 2.47–2.61 Å
Volume 62.0 Å³ per formula unit, formation energy -63 kcal/mol